Crystal structures (computed, from a machine-learned potential, ±0.03 eV per atom)

LiMo2P3O12
Space group Pbcm (No. 57), 72 atoms in the conventional cell
Cell: a = 8.846 Å, b = 9.019 Å, c = 12.212 Å
Li ×4 at 0.1488 0.7250 0.7500
Mo ×8 at 0.7537 0.5247 0.3992
P ×4 at 0.0354 0.7500 0.5000
P ×8 at 0.6009 0.6252 0.6320
O ×8 at 0.3676 0.2118 0.1186
O ×4 at 0.2068 0.4809 0.7500
O ×4 at 0.6600 0.5759 0.7500
O ×8 at 0.0566 0.1357 0.0621
O ×8 at 0.8655 0.1759 0.9112
O ×8 at 0.3053 0.0260 0.5586
O ×8 at 0.5666 0.0998 0.8726
Volume 243.6 Å³ per formula unit, formation energy -41.08 eV per formula unit

LiMoPO5
Space group P2_1 (No. 4), 64 atoms in the conventional cell
Cell: a = 6.461 Å, b = 10.606 Å, c = 12.937 Å, β = 90.29 °
Li ×2 at 0.0153 0.9806 0.6018
Li ×2 at 0.7226 0.2569 0.7477
Li ×2 at 0.2207 0.7173 0.7509
Li ×2 at 0.4803 0.4895 0.8992
Mo ×2 at 0.9845 0.4785 0.6304
Mo ×2 at 0.7481 0.7332 0.7481
Mo ×2 at 0.2451 0.2352 0.7508
Mo ×2 at 0.5177 0.9944 0.8704
P ×2 at 0.8383 0.7338 0.4991
P ×2 at 0.5216 0.9906 0.3128
P ×2 at 0.9799 0.4805 0.1866
P ×2 at 0.3335 0.2357 0.0004
O ×2 at 0.9968 0.8597 0.7456
O ×2 at 0.9870 0.8485 0.4954
O ×2 at 0.2999 0.2467 0.4062
O ×2 at 0.7049 0.0052 0.3836
O ×2 at 0.7016 0.7321 0.4023
O ×2 at 0.3300 0.9616 0.3738
O ×2 at 0.0207 0.1135 0.2738
O ×2 at 0.0071 0.8382 0.2761
O ×2 at 0.0390 0.1089 0.4952
O ×2 at 0.4977 0.6107 0.7568
O ×2 at 0.0519 0.0826 0.7295
O ×2 at 0.5612 0.8663 0.7804
O ×2 at 0.4498 0.3860 0.7703
O ×2 at 0.4959 0.1362 0.7774
O ×2 at 0.2099 0.9651 0.8817
O ×2 at 0.7992 0.7169 0.9041
O ×2 at 0.8334 0.0111 0.8786
O ×2 at 0.1943 0.2386 0.9044
O ×2 at 0.5435 0.8605 0.9944
O ×2 at 0.5139 0.6217 0.0062
Volume 110.8 Å³ per formula unit, formation energy -18.06 eV per formula unit

Li3Mo3P4O16
Space group P2_1/c (No. 14), 52 atoms in the conventional cell
Cell: a = 8.607 Å, b = 5.024 Å, c = 15.313 Å, β = 118.60 °
Li ×4 at 0.7367 0.4412 0.8883
Li ×2 at 0.0000 0.0000 0.0000
Mo ×2 at 0.5000 0.5000 0.0000
Mo ×4 at 0.7810 0.9746 0.7824
P ×4 at 0.5319 0.0066 0.1493
P ×4 at 0.9353 0.5018 0.1121
O ×4 at 0.3388 0.9681 0.1264
O ×4 at 0.5710 0.8489 0.0787
O ×4 at 0.3461 0.4050 0.2450
O ×4 at 0.5736 0.3097 0.1453
O ×4 at 0.7570 0.5165 0.0160
O ×4 at 0.9750 0.7566 0.8964
O ×4 at 0.0824 0.4880 0.7953
O ×4 at 0.9423 0.2712 0.8862
Volume 290.7 Å³ per formula unit, formation energy -59.78 eV per formula unit